## Relaxed crystal structures (computed, ±0.03 eV/atom)

LiFeCPO7
Space group P1 (No. 1), 66 atoms in the conventional cell
Cell: a = 4.960 Å, b = 8.327 Å, c = 18.898 Å, α = 90.44 °, β = 91.99 °, γ = 94.20 °
Li: neighbours 4 O at 1.87–2.16 Å
Fe: neighbours 6 O at 1.82–2.15 Å
P: neighbours 4 O at 1.51–1.55 Å
C: neighbours 3 O at 1.22–1.34 Å
O: neighbours 0 to 1 C at 1.22–1.34 Å, 0 to 1 Li at 1.87–2.16 Å, 0 to 1 Fe at 1.82–2.15 Å, 0 to 1 P at 1.51–1.55 Å
Volume 129.6 Å³ per formula unit, formation energy -1.852 eV/atom

Li5Fe2C2P2O14
Space group P-1 (No. 2), 50 atoms in the conventional cell
Cell: a = 7.736 Å, b = 8.288 Å, c = 9.473 Å, α = 111.49 °, β = 102.34 °, γ = 103.60 °
Li ×2 at 0.9673 0.9424 0.7819; neighbours 4 O at 1.93–2.02 Å
Li ×2 at 0.2716 0.7211 0.7626; neighbours 4 O at 2.04–2.11 Å
Li ×2 at 0.2351 0.7824 0.2563; neighbours 4 O at 1.92–1.99 Å
Li ×2 at 0.5109 0.5388 0.2336; neighbours 5 O at 1.87–2.40 Å
Li ×2 at 0.1744 0.3904 0.8905; neighbours 5 O at 1.95–2.33 Å
Fe ×2 at 0.8027 0.5476 0.6552; neighbours 6 O at 2.02–2.21 Å
Fe ×2 at 0.3027 0.0436 0.6510; neighbours 6 O at 1.97–2.14 Å
P ×2 at 0.9355 0.6942 0.4211; neighbours 4 O at 1.53–1.55 Å
P ×2 at 0.5660 0.8078 0.5860; neighbours 4 O at 1.52–1.56 Å
C ×2 at 0.9813 0.7296 0.9553; neighbours 3 O at 1.27–1.29 Å
C ×2 at 0.4999 0.2527 0.9387; neighbours 3 O at 1.27–1.31 Å
O ×2 at 0.0531 0.7656 0.8543; neighbours 1 C at 1.29 Å, 2 Li at 2.01–2.11 Å, 1 Fe at 2.21 Å
O ×2 at 0.3972 0.6291 0.9182; neighbours 1 C at 1.28 Å, 3 Li at 1.99–2.19 Å
O ×2 at 0.0644 0.6398 0.3244; neighbours 1 P at 1.53 Å, 2 Li at 1.94–2.33 Å, 1 Fe at 2.10 Å
O ×2 at 0.0494 0.8596 0.5868; neighbours 1 P at 1.54 Å, 1 Fe at 1.99 Å, 1 Li at 2.02 Å
O ×2 at 0.8247 0.5934 0.8985; neighbours 1 C at 1.29 Å, 2 Li at 1.95–2.40 Å, 1 Fe at 2.16 Å
O ×2 at 0.4585 0.6404 0.4249; neighbours 1 P at 1.52 Å, 1 Li at 1.87 Å, 1 Fe at 2.02 Å
O ×2 at 0.4247 0.8648 0.6698; neighbours 1 P at 1.55 Å, 1 Fe at 1.97 Å, 1 Li at 2.04 Å
O ×2 at 0.3400 0.1329 0.9009; neighbours 1 C at 1.27 Å, 1 Fe at 2.14 Å
O ×2 at 0.7106 0.7695 0.6932; neighbours 1 P at 1.52 Å, 1 Li at 1.94 Å, 1 Fe at 2.06 Å
O ×2 at 0.2056 0.2537 0.6811; neighbours 1 P at 1.55 Å, 2 Li at 1.99–2.21 Å, 1 Fe at 2.01 Å
O ×2 at 0.0576 0.8210 0.1070; neighbours 1 C at 1.27 Å, 3 Li at 1.92–2.21 Å
O ×2 at 0.8238 0.5272 0.4369; neighbours 1 P at 1.53 Å, 1 Li at 2.05 Å, 1 Fe at 2.06 Å
O ×2 at 0.4472 0.7445 0.1830; neighbours 1 C at 1.31 Å, 2 Li at 1.96–2.07 Å, 1 Fe at 2.09 Å
O ×2 at 0.3301 0.0288 0.4446; neighbours 1 P at 1.56 Å, 1 Fe at 1.97 Å, 1 Li at 1.99 Å
Volume 259.1 Å³ per formula unit, formation energy -2.196 eV/atom

Li3FeCPO7
Space group P2_1/c (No. 14), 52 atoms in the conventional cell
Cell: a = 8.580 Å, b = 6.340 Å, c = 9.337 Å, β = 93.53 °
Li ×4 at 0.3881 0.7726 0.6439; neighbours 4 O at 1.87–2.20 Å
Li ×4 at 0.2062 0.5063 0.3838; neighbours 4 O at 1.98–2.23 Å
Li ×4 at 0.1276 0.2435 0.6385; neighbours 5 O at 1.99–2.16 Å
Fe ×4 at 0.2517 0.0170 0.3676; neighbours 6 O at 2.06–2.33 Å
P ×4 at 0.0946 0.7636 0.6106; neighbours 4 O at 1.53–1.54 Å
C ×4 at 0.4473 0.2581 0.6036; neighbours 3 O at 1.27–1.30 Å
O ×4 at 0.4319 0.3064 0.7340; neighbours 1 C at 1.27 Å, 1 Li at 1.87 Å, 1 Fe at 2.33 Å
O ×4 at 0.4144 0.7841 0.4388; neighbours 1 C at 1.30 Å, 1 Li at 1.94 Å, 1 Fe at 2.11 Å
O ×4 at 0.3296 0.2523 0.5120; neighbours 1 C at 1.28 Å, 1 Fe at 2.09 Å, 2 Li at 2.16–2.23 Å
O ×4 at 0.1923 0.9461 0.6743; neighbours 1 P at 1.53 Å, 3 Li at 1.98–2.04 Å
O ×4 at 0.1850 0.5628 0.6586; neighbours 1 P at 1.54 Å, 1 Fe at 2.06 Å, 2 Li at 2.09–2.20 Å
O ×4 at 0.0733 0.2458 0.3440; neighbours 1 P at 1.53 Å, 2 Li at 2.00–2.03 Å, 1 Fe at 2.11 Å
O ×4 at 0.0915 0.7751 0.4452; neighbours 1 P at 1.54 Å, 2 Li at 1.99–2.07 Å, 1 Fe at 2.21 Å
Volume 126.7 Å³ per formula unit, formation energy -2.210 eV/atom

Li2FeCPO7
Space group P1 (No. 1), 24 atoms in the conventional cell
Cell: a = 4.942 Å, b = 6.291 Å, c = 8.350 Å, α = 96.46 °, β = 95.88 °, γ = 93.09 °
Li ×1 at 0.3058 0.0171 0.7239; neighbours 4 O at 1.89–2.03 Å
Li ×1 at 0.6469 0.5727 0.2180; neighbours 4 O at 1.93–2.08 Å
Li ×1 at 0.7999 0.7454 0.8912; neighbours 4 O at 1.89–2.14 Å
Li ×1 at 0.7567 0.1392 0.2198; neighbours 4 O at 1.91–2.16 Å
Fe ×1 at 0.2178 0.8452 0.3149; neighbours 6 O at 1.95–2.13 Å
Fe ×1 at 0.8425 0.3607 0.6401; neighbours 6 O at 1.93–2.12 Å
P ×1 at 0.2991 0.3559 0.3994; neighbours 4 O at 1.52–1.55 Å
P ×1 at 0.7602 0.8480 0.5516; neighbours 4 O at 1.52–1.54 Å
C ×1 at 0.3337 0.8491 0.0301; neighbours 3 O at 1.24–1.32 Å
C ×1 at 0.7127 0.3340 0.9169; neighbours 3 O at 1.26–1.30 Å
O ×1 at 0.0848 0.8391 0.0634; neighbours 1 C at 1.29 Å, 1 Li at 1.92 Å, 1 Fe at 2.13 Å
O ×1 at 0.1846 0.4223 0.5578; neighbours 1 P at 1.52 Å, 1 Fe at 1.93 Å
O ×1 at 0.1404 0.1515 0.3117; neighbours 1 P at 1.54 Å, 1 Li at 1.97 Å, 1 Fe at 1.99 Å
O ×1 at 0.2825 0.5346 0.2881; neighbours 1 P at 1.54 Å, 1 Li at 1.96 Å, 1 Fe at 1.99 Å
O ×1 at 0.4092 0.8393 0.8919; neighbours 1 C at 1.24 Å, 2 Li at 1.94–2.05 Å
O ×1 at 0.4603 0.9006 0.5174; neighbours 1 P at 1.54 Å, 1 Fe at 1.96 Å, 1 Li at 2.03 Å
O ×1 at 0.5498 0.2604 0.7900; neighbours 1 C at 1.29 Å, 1 Li at 1.89 Å, 1 Fe at 2.12 Å
O ×1 at 0.5140 0.8659 0.1595; neighbours 1 C at 1.32 Å, 2 Li at 2.03–2.08 Å, 1 Fe at 2.06 Å
O ×1 at 0.6055 0.3124 0.4273; neighbours 1 P at 1.55 Å, 1 Fe at 2.01 Å, 1 Li at 2.16 Å
O ×1 at 0.6602 0.3258 0.0608; neighbours 1 C at 1.26 Å, 2 Li at 1.91–1.93 Å
O ×1 at 0.7769 0.6735 0.6636; neighbours 1 P at 1.52 Å, 1 Li at 1.89 Å, 1 Fe at 2.00 Å
O ×1 at 0.8682 0.7712 0.3899; neighbours 1 P at 1.54 Å, 1 Fe at 1.95 Å, 1 Li at 1.99 Å
O ×1 at 0.9375 0.4275 0.8831; neighbours 1 C at 1.30 Å, 1 Fe at 2.03 Å, 1 Li at 2.14 Å
O ×1 at 0.9321 0.0472 0.6348; neighbours 1 P at 1.53 Å, 1 Li at 1.95 Å, 1 Fe at 2.04 Å
Volume 128.0 Å³ per formula unit, formation energy -2.158 eV/atom

LiFeCPO7
Space group P1 (No. 1), 44 atoms in the conventional cell
Cell: a = 7.959 Å, b = 8.146 Å, c = 9.274 Å, α = 107.12 °, β = 105.85 °, γ = 103.71 °
Li ×1 at 0.4287 0.6547 0.8913; neighbours 4 O at 1.90–2.15 Å
Li ×1 at 0.0020 0.4457 0.7167; neighbours 5 O at 1.93–2.40 Å
Li ×1 at 0.0872 0.8542 0.1117; neighbours 4 O at 1.92–2.12 Å
Li ×1 at 0.5959 0.3439 0.1115; neighbours 4 O at 1.94–2.04 Å
Fe ×1 at 0.0578 0.8144 0.6688; neighbours 6 O at 1.83–2.13 Å
Fe ×1 at 0.5558 0.3002 0.6644; neighbours 6 O at 1.81–2.17 Å
Fe ×1 at 0.9302 0.1858 0.3353; neighbours 6 O at 1.85–2.02 Å
Fe ×1 at 0.4379 0.6918 0.3333; neighbours 6 O at 1.82–2.05 Å
P ×1 at 0.2976 0.5381 0.5768; neighbours 4 O at 1.52–1.54 Å
P ×1 at 0.7902 0.0440 0.5856; neighbours 4 O at 1.51–1.56 Å
P ×1 at 0.6988 0.4527 0.4208; neighbours 4 O at 1.52–1.54 Å
P ×1 at 0.1965 0.9512 0.4223; neighbours 4 O at 1.52–1.54 Å
C ×1 at 0.7738 0.5086 0.9398; neighbours 3 O at 1.22–1.33 Å
C ×1 at 0.2729 0.0118 0.9402; neighbours 3 O at 1.22–1.32 Å
C ×1 at 0.7240 0.9815 0.0579; neighbours 3 O at 1.22–1.31 Å
C ×1 at 0.2378 0.5106 0.0513; neighbours 3 O at 1.22–1.32 Å
O ×1 at 0.1305 0.8749 0.9151; neighbours 1 C at 1.30 Å, 1 Li at 1.99 Å, 1 Fe at 2.07 Å
O ×1 at 0.6242 0.3902 0.9241; neighbours 1 C at 1.28 Å, 1 Li at 1.94 Å, 1 Fe at 2.17 Å
O ×1 at 0.6183 0.8693 0.9239; neighbours 1 C at 1.22 Å, 1 Li at 1.90 Å
O ×1 at 0.7860 0.4898 0.7955; neighbours 1 C at 1.33 Å, 1 Fe at 1.89 Å, 1 Li at 2.11 Å
O ×1 at 0.1277 0.4174 0.9130; neighbours 1 C at 1.22 Å, 1 Li at 1.93 Å
O ×1 at 0.2816 0.0104 0.7998; neighbours 1 C at 1.32 Å, 1 Fe at 1.88 Å
O ×1 at 0.9190 0.9799 0.6912; neighbours 1 P at 1.51 Å, 1 Fe at 1.94 Å
O ×1 at 0.6836 0.1320 0.6804; neighbours 1 P at 1.53 Å, 1 Fe at 1.91 Å
O ×1 at 0.2027 0.6283 0.6863; neighbours 1 P at 1.54 Å, 2 Li at 2.05–2.15 Å, 1 Fe at 2.13 Å
O ×1 at 0.4332 0.4849 0.6925; neighbours 1 P at 1.54 Å, 1 Li at 1.97 Å, 1 Fe at 1.97 Å
O ×1 at 0.8479 0.6058 0.5778; neighbours 1 P at 1.54 Å, 1 Fe at 1.85 Å, 1 Li at 2.40 Å
O ×1 at 0.9038 0.1894 0.5381; neighbours 1 P at 1.56 Å, 1 Fe at 1.94 Å, 1 Li at 2.05 Å
O ×1 at 0.4045 0.6737 0.5207; neighbours 1 P at 1.53 Å, 1 Fe at 1.87 Å
O ×1 at 0.3300 0.1207 0.5734; neighbours 1 P at 1.53 Å, 1 Fe at 1.81 Å
O ×1 at 0.6572 0.8838 0.4267; neighbours 1 P at 1.53 Å, 1 Fe at 1.82 Å
O ×1 at 0.5811 0.3212 0.4737; neighbours 1 P at 1.53 Å, 1 Fe at 1.88 Å
O ×1 at 0.0910 0.8164 0.4816; neighbours 1 P at 1.54 Å, 1 Fe at 1.83 Å
O ×1 at 0.1587 0.3731 0.4275; neighbours 1 P at 1.52 Å, 1 Fe at 1.85 Å
O ×1 at 0.5776 0.5198 0.3103; neighbours 1 P at 1.52 Å, 1 Fe at 1.98 Å, 1 Li at 2.04 Å
O ×1 at 0.7875 0.3525 0.3137; neighbours 1 P at 1.53 Å, 1 Fe at 1.99 Å, 1 Li at 2.04 Å
O ×1 at 0.2903 0.8580 0.3174; neighbours 1 P at 1.52 Å, 1 Fe at 2.00 Å, 1 Li at 2.12 Å
O ×1 at 0.0584 0.0022 0.3101; neighbours 1 P at 1.52 Å, 1 Li at 1.99 Å, 1 Fe at 2.00 Å
O ×1 at 0.7019 0.9827 0.1931; neighbours 1 C at 1.31 Å, 1 Fe at 1.94 Å
O ×1 at 0.8937 0.6306 0.0630; neighbours 1 C at 1.22 Å, 1 Li at 1.92 Å
O ×1 at 0.2168 0.4903 0.1817; neighbours 1 C at 1.32 Å, 1 Fe at 1.92 Å
O ×1 at 0.3864 0.1282 0.0691; neighbours 1 C at 1.22 Å, 1 Li at 1.97 Å
O ×1 at 0.3915 0.6439 0.0934; neighbours 1 C at 1.30 Å, 1 Li at 2.00 Å, 1 Fe at 2.05 Å
O ×1 at 0.8745 0.1159 0.0948; neighbours 1 C at 1.30 Å, 1 Fe at 2.02 Å
Volume 129.7 Å³ per formula unit, formation energy -1.847 eV/atom

LiFeCPO7
Space group P-1 (No. 2), 22 atoms in the conventional cell
Cell: a = 4.968 Å, b = 6.308 Å, c = 8.632 Å, α = 94.77 °, β = 92.21 °, γ = 93.21 °
Li ×2 at 0.6613 0.4902 0.7428; neighbours 4 O at 1.88–2.14 Å
Fe ×2 at 0.1975 0.7548 0.8469; neighbours 6 O at 1.85–2.10 Å
P ×2 at 0.2839 0.2570 0.9295; neighbours 4 O at 1.51–1.55 Å
C ×2 at 0.2772 0.7249 0.5718; neighbours 3 O at 1.21–1.31 Å
O ×2 at 0.4643 0.7666 0.6836; neighbours 1 C at 1.31 Å, 1 Fe at 1.97 Å, 1 Li at 2.14 Å
O ×2 at 0.0430 0.7099 0.6358; neighbours 1 C at 1.31 Å, 1 Fe at 1.94 Å
O ×2 at 0.6843 0.2975 0.5660; neighbours 1 C at 1.21 Å, 1 Li at 1.88 Å
O ×2 at 0.2935 0.4340 0.8204; neighbours 1 P at 1.52 Å, 1 Li at 1.99 Å, 1 Fe at 2.10 Å
O ×2 at 0.1387 0.0559 0.8529; neighbours 1 P at 1.51 Å, 1 Fe at 1.93 Å
O ×2 at 0.8554 0.6671 0.9191; neighbours 1 P at 1.55 Å, 1 Fe at 1.90 Å, 1 Li at 1.99 Å
O ×2 at 0.5801 0.2149 0.9752; neighbours 1 P at 1.55 Å, 1 Fe at 1.85 Å
Volume 134.4 Å³ per formula unit, formation energy -1.860 eV/atom

Li5Fe2C2P2O14
Space group P-1 (No. 2), 50 atoms in the conventional cell
Cell: a = 4.955 Å, b = 8.398 Å, c = 12.673 Å, α = 92.36 °, β = 92.00 °, γ = 96.84 °
Li ×2 at 0.1991 0.1058 0.1291; neighbours 4 O at 1.88–2.11 Å
Li ×2 at 0.2040 0.0701 0.6762; neighbours 4 O at 1.90–2.32 Å
Li ×2 at 0.7346 0.2865 0.0041; neighbours 5 O at 1.91–2.36 Å
Li ×2 at 0.6642 0.2965 0.2266; neighbours 4 O at 1.89–2.09 Å
Li ×2 at 0.7113 0.2516 0.5405; neighbours 4 O at 1.94–2.04 Å
Fe ×2 at 0.1963 0.3475 0.3777; neighbours 6 O at 1.97–2.15 Å
Fe ×2 at 0.1993 0.3177 0.8743; neighbours 6 O at 2.04–2.21 Å
P ×2 at 0.2767 0.4173 0.1213; neighbours 4 O at 1.50–1.56 Å
P ×2 at 0.2563 0.4118 0.6282; neighbours 4 O at 1.52–1.54 Å
C ×2 at 0.3368 0.0306 0.8750; neighbours 3 O at 1.27–1.30 Å
C ×2 at 0.3346 0.0698 0.3863; neighbours 3 O at 1.25–1.31 Å
O ×2 at 0.0827 0.0923 0.3713; neighbours 1 C at 1.29 Å, 1 Li at 1.91 Å, 1 Fe at 2.15 Å
O ×2 at 0.0890 0.0551 0.8516; neighbours 1 C at 1.30 Å, 2 Li at 1.88–2.32 Å, 1 Fe at 2.21 Å
O ×2 at 0.5904 0.1098 0.1367; neighbours 1 C at 1.28 Å, 3 Li at 1.89–2.36 Å
O ×2 at 0.5791 0.0648 0.6176; neighbours 1 C at 1.25 Å, 2 Li at 1.94–2.03 Å
O ×2 at 0.5039 0.1520 0.9049; neighbours 1 C at 1.27 Å, 1 Li at 1.91 Å, 1 Fe at 2.21 Å
O ×2 at 0.4992 0.2026 0.4028; neighbours 1 C at 1.31 Å, 1 Li at 2.01 Å, 1 Fe at 2.07 Å
O ×2 at 0.0960 0.3375 0.5282; neighbours 1 P at 1.54 Å, 1 Li at 1.97 Å, 1 Fe at 1.99 Å
O ×2 at 0.1360 0.2949 0.0361; neighbours 1 P at 1.55 Å, 2 Li at 2.01–2.06 Å, 1 Fe at 2.10 Å
O ×2 at 0.2501 0.3212 0.2240; neighbours 1 P at 1.56 Å, 1 Fe at 1.98 Å, 2 Li at 2.09–2.11 Å
O ×2 at 0.2223 0.2920 0.7144; neighbours 1 P at 1.52 Å, 1 Li at 1.90 Å, 1 Fe at 2.04 Å
O ×2 at 0.8554 0.4323 0.3373; neighbours 1 P at 1.53 Å, 1 Li at 1.92 Å, 1 Fe at 1.97 Å
O ×2 at 0.8435 0.4269 0.8752; neighbours 1 P at 1.50 Å, 1 Fe at 2.08 Å, 1 Li at 2.10 Å
O ×2 at 0.5866 0.4453 0.1054; neighbours 1 P at 1.55 Å, 2 Li at 2.03–2.07 Å, 1 Fe at 2.14 Å
O ×2 at 0.5599 0.4485 0.6035; neighbours 1 P at 1.54 Å, 1 Fe at 1.98 Å, 1 Li at 2.04 Å
Volume 261.4 Å³ per formula unit, formation energy -2.197 eV/atom

Li6Fe2C4SO16
Space group Fd-3 (No. 203), 232 atoms in the conventional cell, origin choice 2
Cell: a = 13.047 Å
Li ×48 at 0.8400 0.6250 0.6250; neighbours 6 O at 2.08–2.30 Å
Fe ×16 at 0.5000 0.5000 0.0000; neighbours 6 O at 2.12 Å
C ×32 at 0.0239 0.0239 0.2261; neighbours 3 O at 1.28 Å
S ×8 at 0.3750 0.8750 0.8750; neighbours 4 O at 1.48 Å
O ×32 at 0.8097 0.8097 0.4403; neighbours 1 S at 1.48 Å, 3 Li at 2.30 Å
O ×96 at 0.9561 0.0950 0.2302; neighbours 1 C at 1.28 Å, 2 Li at 2.08–2.17 Å, 1 Fe at 2.12 Å
Volume 277.6 Å³ per formula unit, formation energy -1.901 eV/atom
Same arrangement of atoms: Na6Mn2C4SO16, Li6Sn2B4SO16, Na6Sn2C4SO16